Polymorphs of KMg3AlSi3O10F2 (computed, machine-learned potential, ±13 kJ/mol)

A) P1, 240.6 Å³ per formula unit, relative energy 0.0 kJ/mol
   K: 12 O at 2.69–3.37 Å
   Mg: 4 O at 1.98–2.14 Å, 2 F at 1.98–2.08 Å
   Al: 4 O at 1.73 Å
   Si: 4 O at 1.60–1.66 Å
   O: 0 to 2 Si at 1.60–1.66 Å, 0 to 1 Al at 1.73 Å, 0 to 2 K at 2.69–3.37 Å, 0 to 3 Mg at 1.98–2.14 Å
   F: 3 Mg at 1.98–2.08 Å

B) P2_1, 239.1 Å³ per formula unit, relative energy 332.1 kJ/mol
   K: 1 F at 2.39 Å, 8 O at 2.62–3.47 Å, 1 Si at 2.93 Å
   Mg: 1 to 2 F at 1.89–1.99 Å, 3 to 4 O at 1.86–2.37 Å
   Al: 4 O at 1.71–1.84 Å
   Si: 4 O at 1.56–1.70 Å, 0 to 1 K at 2.93 Å
   O: 0 to 2 Si at 1.56–1.70 Å, 0 to 2 Mg at 1.86–2.37 Å, 0 to 1 K at 2.62–3.47 Å, 0 to 1 Al at 1.71–1.84 Å
   F: 2 to 3 Mg at 1.89–1.99 Å, 0 to 1 K at 2.39 Å